## Reaction energies between solids at 0 K (calculated)

2 NaF + BaCl2 → 2 NaCl + BaF2   -22 ± 5 kJ/mol
3 ZnBr2 + 2 LaI3 → 3 ZnI2 + 2 LaBr3   -114 ± 12 kJ/mol


## Polymorphs of NaMgF3 (±7 meV/atom)

a) Cmcm, 53.9 Å³ per formula unit, energy above the lowest 30 meV/atom
   Na: 8 F at 2.27–2.53 Å
   Mg: 6 F at 1.96–1.99 Å
   F: 2 Mg at 1.99 Å, 3 Na at 2.42–2.53 Å
   F: 2 Mg at 1.96 Å, 2 Na at 2.27 Å
b) Pm-3m, 58.0 Å³ per formula unit, energy above the lowest 52 meV/atom
   Na: 12 F at 2.74 Å
   Mg: 6 F at 1.94 Å
   F: 2 Mg at 1.94 Å, 4 Na at 2.74 Å
c) Pnma, 54.9 Å³ per formula unit, energy above the lowest 0 meV/atom
   Na: 8 F at 2.26–2.68 Å
   Mg: 6 F at 1.97 Å
   F: 2 Mg at 1.97 Å, 3 Na at 2.29–2.68 Å
   F: 2 Mg at 1.97 Å, 2 Na at 2.26–2.35 Å


## Reaction energies between solids at 0 K

3 NaF + LuBr3 = 3 NaBr + LuF3   -2.61 ± 0.07 eV
3 CaTe + Nd2O3 = 3 CaO + Nd2Te3   1.72 ± 0.3 eV
Ag3N + LaCl3 = 3 AgCl + LaN   1.06 ± 0.3 eV


## Polymorphs of Na3SO4F

a) P-43m, 186.1 Å³ per formula unit, relative energy 391 meV/atom; a = 5.709 Å
   Na: 4 O at 2.34 Å
   S: 4 O at 1.47 Å
   O: 1 S at 1.47 Å, 3 Na at 2.34 Å
b) P-43m, 113.6 Å³ per formula unit, relative energy 28 meV/atom; a = 4.844 Å
   Na: 4 O at 2.38 Å, 2 F at 2.42 Å
   S: 4 O at 1.47 Å
   O: 1 S at 1.47 Å, 3 Na at 2.38 Å
   F: 6 Na at 2.42 Å
c) P2_1/m, 111.2 Å³ per formula unit, relative energy 0 meV/atom; a = 11.335 Å, b = 6.898 Å, c = 17.934 Å, β = 107.8 °
   Na: 2 F at 2.20–2.72 Å, 4 to 6 O at 2.29–3.04 Å
   S: 4 O at 1.47 Å
   O: 1 S at 1.47 Å, 3 to 5 Na at 2.29–3.04 Å
   F: 6 Na at 2.20–2.72 Å


## Coordination of Na by F alone, 866 crystal sites

neighbours  share
6           46%
8           31%
7           12%
12          4%
9           3%
5           3%
other       2%


## Lowest-energy products of mixtures of solids, 0 K

2 NaF + TiF4 -> Na2TiF6   -29 ± 1.5 kcal/mol
4 PCl5 + 5 Hf -> 4 P + 5 HfCl4   -781 ± 13 kcal/mol
4 YbCl3 + Hf -> HfCl4 + 4 YbCl2   -87 ± 8 kcal/mol
2 As2S3 + 6 Ag -> As + 3 Ag2AsS2   -12 ± 13 kcal/mol


NaF + EuF3 -> NaEuF4   -14 ± 4 kJ/mol
4 AgF + TlF -> 2 Ag2F + TlF3   -20 ± 7 kJ/mol
5 AuCl3 + 3 Pa -> 5 Au + 3 PaCl5   -2961 ± 40 kJ/mol
Ho2O3 + 2 Er -> 2 Ho + Er2O3   -11 ± 13 kJ/mol
PtCl2 + Eu -> Pt + EuCl2   -693 ± 8 kJ/mol
5 NiO + 2 Nb -> 5 Ni + Nb2O5   -732 ± 20 kJ/mol
AcCl3 + Hg: no products of lower energy found
KBr + YbBr3: no products of lower energy found
NdF3 + GeF4: no products of lower energy found
SnSe + La2Se3: no products of lower energy found


## Reaction energies between solids at 0 K

2 NaF + BeSe = Na2Se + BeF2   -11 ± 4 kcal/mol
BaI2 + ZnO = BaO + ZnI2   46 ± 1.9 kcal/mol
Li2Te + 2 CsF = 2 LiF + Cs2Te   -32 ± 5 kcal/mol
3 Li2Te + 2 LaI3 = 6 LiI + La2Te3   -30 ± 12 kcal/mol